U bromides (calculated, ±0.9 kcal/mol per atom of the compound)

compound: UBr3, UBr4, UBr5
Br per U: 3.00, 4.00, 5.00
formation energy per U (kcal/mol): -165, -188, -189
formation energy per Br (kcal/mol): -55, -47, -38

2 UBr3 + Br2 -> 2 UBr4: -45 ± 5 kcal/mol, or -22 per Br
2 UBr4 + Br2 -> 2 UBr5: -3 ± 5 kcal/mol, or -2 per Br


V selenides (±0.03 eV per atom of the compound)

compound	Se per V	formation energy per V (eV)	formation energy per Se (eV)
V5Se4	0.80	-1.42	-1.78
VSe	1.00	-1.63	-1.63
V3Se4	1.33	-2.14	-1.61
V5Se8	1.60	-2.26	-1.41
VSe2	2.00	-2.37	-1.19
V2Se9	4.50	-2.56	-0.57

V5Se8 + 2 Se → 5 VSe2: -0.59 ± 0.6 eV, or -0.29 per Se